Relaxed crystal structures (calculated, from a machine-learned potential, ±5 kJ/mol per atom)

MgYCrS4
Space group Imma (No. 74), 28 atoms in the conventional cell
Cell: a = 7.410 Å, b = 7.594 Å, c = 10.607 Å
Y ×4 at 0.5000 0.5000 0.5000; neighbours 6 S at 2.66–2.71 Å
Mg ×4 at 0.0000 0.2500 0.3755; neighbours 4 S at 2.40–2.50 Å
Cr ×4 at 0.7500 0.7500 0.2500; neighbours 6 S at 2.44–2.48 Å
S ×8 at 0.0000 0.5323 0.2541; neighbours 2 Cr at 2.48 Å, 1 Mg at 2.50 Å, 1 Y at 2.71 Å
S ×8 at 0.2496 0.7500 0.4797; neighbours 1 Mg at 2.40 Å, 1 Cr at 2.44 Å, 2 Y at 2.66 Å
Volume 149.2 Å³ per formula unit, formation energy -1098 kJ/mol

Mg2YCr3S8
Space group R-3m (No. 166), 42 atoms in the conventional cell
Cell: a = 7.270 Å, c = 18.215 Å
Y ×3 at 0.3333 0.6667 0.1667; neighbours 6 S at 2.66 Å
Mg ×6 at 0.6667 0.3333 0.2079; neighbours 4 S at 2.41–2.50 Å
Cr ×9 at 0.1667 0.3333 0.3333; neighbours 6 S at 2.42–2.46 Å
S ×6 at 0.6667 0.3333 0.0708; neighbours 3 Cr at 2.46 Å, 1 Mg at 2.50 Å
S ×18 at 0.1742 0.3483 0.0707; neighbours 1 Mg at 2.41 Å, 2 Cr at 2.42 Å, 1 Y at 2.66 Å
Volume 277.9 Å³ per formula unit, formation energy -1865 kJ/mol

Mg6CrSb
Space group Amm2 (No. 38), 16 atoms in the conventional cell
Cell: a = 5.093 Å, b = 6.203 Å, c = 10.826 Å
Mg ×4 at 0.0000 0.2478 0.4163; neighbours 8 Mg at 3.07–3.13 Å, 2 Cr at 3.11–3.13 Å, 2 Sb at 3.11–3.13 Å
Mg ×4 at 0.5000 0.7592 0.0830; neighbours 8 Mg at 2.99–3.22 Å, 2 Cr at 3.09 Å, 2 Sb at 3.15 Å
Mg ×2 at 0.5000 0.0000 0.3294; neighbours 10 Mg at 3.06–3.18 Å, 2 Cr at 3.10 Å
Mg ×2 at 0.5000 0.5000 0.3370; neighbours 10 Mg at 3.05–3.19 Å, 2 Sb at 3.14 Å
Cr ×2 at 0.0000 0.0000 0.1669; neighbours 10 Mg at 3.09–3.13 Å, 2 Sb at 3.10 Å
Sb ×2 at 0.0000 0.5000 0.1680; neighbours 2 Cr at 3.10 Å, 10 Mg at 3.11–3.15 Å
Volume 171.0 Å³ per formula unit, formation energy 30 kJ/mol

Mg14CrSb
Space group P-6m2 (No. 187), 16 atoms in the conventional cell
Cell: a = 6.314 Å, c = 10.199 Å
Mg ×3 at 0.9995 0.4997 0.0000; neighbours 10 Mg at 3.09–3.16 Å, 2 Cr at 3.16 Å
Mg ×3 at 0.9988 0.4994 0.5000; neighbours 10 Mg at 3.12–3.19 Å, 2 Sb at 3.16 Å
Mg ×6 at 0.1654 0.8346 0.2442; neighbours 1 Cr at 3.08 Å, 10 Mg at 3.09–3.19 Å, 1 Sb at 3.17 Å
Mg ×2 at 0.6667 0.3333 0.2507; neighbours 12 Mg at 3.12–3.16 Å
Cr ×1 at 0.0000 0.0000 0.0000; neighbours 12 Mg at 3.08–3.16 Å
Sb ×1 at 0.0000 0.0000 0.5000; neighbours 12 Mg at 3.16–3.17 Å
Volume 352.1 Å³ per formula unit, formation energy 32 kJ/mol


Relaxed crystal structures (±0.05 eV per atom)

### MgCr2Se4
Space group Fd-3m (No. 227), 56 atoms in the conventional cell, origin choice 2
Cell: a = 10.634 Å
Mg ×8 at 0.1250 0.6250 0.6250; neighbours 4 Se at 2.53 Å
Cr ×16 at 0.2500 0.0000 0.7500; neighbours 6 Se at 2.54 Å
Se ×32 at 0.4878 0.2622 0.4878; neighbours 1 Mg at 2.53 Å, 3 Cr at 2.54 Å
Volume 150.3 Å³ per formula unit, formation energy −6.68 eV per formula unit
Same arrangement of atoms: CdSc2S4, CaV2O4, MgRh2O4, CuCr2S4

### Mg6CrSi
Space group Amm2 (No. 38), 16 atoms in the conventional cell
Cell: a = 4.914 Å, b = 6.057 Å, c = 10.646 Å
Mg ×4 at 0.0000 0.2512 0.4170; neighbours 8 Mg at 3.01–3.04 Å, 2 Si at 3.04–3.08 Å, 2 Cr at 3.05–3.08 Å
Mg ×4 at 0.5000 0.7483 0.0849; neighbours 8 Mg at 3.00–3.12 Å, 2 Cr at 3.01 Å, 2 Si at 3.03 Å
Mg ×2 at 0.5000 0.0000 0.3293; neighbours 2 Si at 2.99 Å, 10 Mg at 3.02–3.11 Å
Mg ×2 at 0.5000 0.5000 0.3287; neighbours 2 Cr at 2.99 Å, 10 Mg at 3.00–3.12 Å
Cr ×2 at 0.0000 0.5000 0.1681; neighbours 10 Mg at 2.99–3.08 Å, 2 Si at 3.03 Å
Si ×2 at 0.0000 0.0000 0.1693; neighbours 10 Mg at 2.99–3.08 Å, 2 Cr at 3.03 Å
Volume 158.4 Å³ per formula unit, formation energy 1.22 eV per formula unit

### Mg6CrSn
Space group Amm2 (No. 38), 16 atoms in the conventional cell
Cell: a = 5.039 Å, b = 6.195 Å, c = 10.882 Å
Mg ×4 at 0.5000 0.2521 0.4167; neighbours 8 Mg at 3.07–3.12 Å, 2 Cr at 3.12–3.14 Å, 2 Sn at 3.12–3.14 Å
Mg ×4 at 0.0000 0.7418 0.0834; neighbours 8 Mg at 3.00–3.20 Å, 2 Cr at 3.07 Å, 2 Sn at 3.12 Å
Mg ×2 at 0.0000 0.0000 0.3354; neighbours 10 Mg at 3.09–3.17 Å, 2 Sn at 3.11 Å
Mg ×2 at 0.0000 0.5000 0.3287; neighbours 10 Mg at 3.06–3.20 Å, 2 Cr at 3.07 Å
Cr ×2 at 0.5000 0.5000 0.1673; neighbours 10 Mg at 3.07–3.14 Å, 2 Sn at 3.10 Å
Sn ×2 at 0.5000 0.0000 0.1682; neighbours 2 Cr at 3.10 Å, 10 Mg at 3.11–3.14 Å
Volume 169.9 Å³ per formula unit, formation energy 0.47 eV per formula unit

### SrMg14Cr
Space group Amm2 (No. 38), 32 atoms in the conventional cell
Cell: a = 10.396 Å, b = 6.407 Å, c = 11.465 Å
Sr ×2 at 0.5000 0.5000 0.6790; neighbours 2 Cr at 3.21 Å, 10 Mg at 3.26–3.33 Å
Mg ×2 at 0.0000 0.5000 0.6654; neighbours 12 Mg at 3.13–3.31 Å
Mg ×2 at 0.0000 0.0000 0.6676; neighbours 12 Mg at 3.15–3.32 Å
Mg ×4 at 0.5000 0.7563 0.4291; neighbours 2 Cr at 3.07–3.50 Å, 8 Mg at 3.12–3.34 Å, 2 Sr at 3.26–3.30 Å
Mg ×4 at 0.0000 0.7441 0.4161; neighbours 12 Mg at 3.08–3.36 Å
Mg ×8 at 0.2440 0.7555 0.5793; neighbours 10 Mg at 3.13–3.37 Å, 1 Cr at 3.22 Å, 1 Sr at 3.33 Å
Mg ×4 at 0.2350 0.0000 0.3360; neighbours 11 Mg at 3.08–3.37 Å, 1 Sr at 3.29 Å
Mg ×4 at 0.2671 0.5000 0.3244; neighbours 1 Cr at 3.07 Å, 11 Mg at 3.16–3.36 Å
Cr ×2 at 0.5000 0.0000 0.6598; neighbours 10 Mg at 3.07–3.50 Å, 2 Sr at 3.21 Å
Volume 381.8 Å³ per formula unit, formation energy 1.77 eV per formula unit